Crystal structure (computed, machine-learned potential, ±0.03 eV/atom)

### CsMnO4
Space group Pnma (No. 62), 24 atoms in the conventional cell
Cell: a = 9.968 Å, b = 5.649 Å, c = 7.886 Å
Cs ×4; neighbours 12 O at 3.06–3.39 Å
Mn ×4; neighbours 4 O at 1.61 Å
O ×8; neighbours 1 Mn at 1.62 Å, 3 Cs at 3.06–3.13 Å
O ×4; neighbours 1 Mn at 1.61 Å, 3 Cs at 3.15–3.39 Å
O ×4; neighbours 1 Mn at 1.61 Å, 3 Cs at 3.13–3.29 Å
Volume 111.0 Å³ per formula unit, formation energy -1.490 eV/atom